# Crystal structures (computed, machine-learned potential, ±0.05 eV/atom)

GdBO3
Space group Ama2 (No. 40), 20 atoms in the conventional cell
Cell: a = 8.631 Å, b = 6.556 Å, c = 4.279 Å
Gd ×4 at 0.0000 0.5000 0.4456
B ×4 at 0.7500 0.6360 0.8712
O ×8 at 0.8945 0.6691 0.0023
O ×4 at 0.7500 0.5675 0.5701
Volume 60.5 Å³ per formula unit, formation energy -3.336 eV/atom

---

CdH6N2Cl2
Space group C2/m (No. 12), 22 atoms in the conventional cell
Cell: a = 8.208 Å, b = 8.078 Å, c = 3.941 Å, β = 90.46 °
Cd ×2 at 0.0000 0.0000 0.0000
H ×8 at 0.1822 0.3992 0.8559
H ×4 at 0.1739 0.5000 0.2151
N ×4 at 0.7738 0.5000 0.0172
Cl ×4 at 0.0000 0.2292 0.5000
Volume 130.6 Å³ per formula unit, formation energy -0.680 eV/atom


# Crystal structure (±3 kJ/mol per atom)

### Li5Mn3O8
Space group Pm (No. 6), 16 atoms in the conventional cell
Cell: a = 5.078 Å, b = 2.864 Å, c = 9.818 Å, β = 97.69 °
Li ×1 at 0.4628 0.5000 0.1960; neighbours 4 O at 1.88–1.99 Å
Li ×1 at 0.6298 0.5000 0.7882; neighbours 4 O at 1.95–2.10 Å
Li ×1 at 0.9305 0.0000 0.2107; neighbours 4 O at 1.85–1.94 Å
Li ×1 at 0.1541 0.0000 0.7816; neighbours 4 O at 1.87–2.18 Å
Li ×1 at 0.5441 0.0000 0.9948; neighbours 6 O at 2.04–2.09 Å
Mn ×1 at 0.0442 0.5000 0.9974; neighbours 6 O at 1.89–1.95 Å
Mn ×1 at 0.1780 0.5000 0.5050; neighbours 6 O at 1.92–2.18 Å
Mn ×1 at 0.6762 0.0000 0.5055; neighbours 6 O at 1.90–1.93 Å
O ×1 at 0.2263 0.0000 0.1081; neighbours 4 Li at 1.92–2.08 Å, 2 Mn at 1.95 Å
O ×1 at 0.3740 0.0000 0.6054; neighbours 3 Mn at 1.93 Å, 1 Li at 2.18 Å
O ×1 at 0.7737 0.5000 0.1119; neighbours 5 Li at 1.85–2.09 Å, 1 Mn at 1.89 Å
O ×1 at 0.8340 0.5000 0.6162; neighbours 3 Mn at 1.91–2.18 Å, 1 Li at 2.10 Å
O ×1 at 0.5155 0.5000 0.3969; neighbours 3 Mn at 1.90–2.13 Å, 1 Li at 1.95 Å
O ×1 at 0.8637 0.0000 0.8894; neighbours 4 Li at 1.93–2.04 Å, 2 Mn at 1.94 Å
O ×1 at 0.9786 0.0000 0.4104; neighbours 3 Mn at 1.90–1.92 Å, 1 Li at 1.94 Å
O ×1 at 0.3146 0.5000 0.8827; neighbours 5 Li at 1.87–2.07 Å, 1 Mn at 1.89 Å
Volume 141.5 Å³ per formula unit, formation energy -3253 kJ/mol